Crystal structure (calculated, from a machine-learned potential, ±0.03 eV/atom)

Cs2YInBr6
Space group Fm-3m (No. 225), 40 atoms in the conventional cell
Cell: a = 11.706 Å
Cs ×8 at 0.2500 0.7500 0.7500
Y ×4 at 0.0000 0.0000 0.5000
In ×4 at 0.0000 0.0000 0.0000
Br ×24 at 0.7355 0.5000 0.5000
Volume 401.0 Å³ per formula unit, formation energy -1.853 eV/atom
Same arrangement of atoms: Rb2AgTbCl6, Rb2LiSmCl6, Cs2AgNdCl6, Cs2NaTlCl6

Crystal structures (±0.05 eV per atom)

V2O3F
Space group Cmcm (No. 63), 24 atoms in the conventional cell
Cell: a = 6.277 Å, b = 6.867 Å, c = 5.850 Å
V ×4 at 0.5000 0.5000 0.5000; neighbours 4 O at 1.92–1.99 Å, 2 F at 1.99 Å
V ×4 at 0.5000 0.9480 0.7500; neighbours 5 O at 1.72–1.93 Å, 1 F at 2.44 Å
O ×4 at 0.5000 0.3030 0.2500; neighbours 3 V at 1.72–1.99 Å
O ×8 at 0.3064 0.0000 0.5000; neighbours 3 V at 1.92 Å
F ×4 at 0.5000 0.3037 0.7500; neighbours 3 V at 1.99–2.44 Å
Volume 63.0 Å³ per formula unit, formation energy -16.02 eV per formula unit

Cr2P3O12
Space group P1 (No. 1), 34 atoms in the conventional cell
Cell: a = 8.115 Å, b = 8.123 Å, c = 8.436 Å, α = 118.03 °, β = 90.33 °, γ = 119.75 °
Cr ×1 at 0.3656 0.7291 0.0841; neighbours 6 O at 1.77–1.91 Å
Cr ×1 at 0.8552 0.7151 0.5685; neighbours 6 O at 1.84–1.93 Å
Cr ×1 at 0.6402 0.2754 0.9160; neighbours 6 O at 1.75–1.88 Å
Cr ×1 at 0.1396 0.2837 0.4298; neighbours 6 O at 1.83–1.92 Å
P ×1 at 0.0342 0.7803 0.2514; neighbours 4 O at 1.52–1.54 Å
P ×1 at 0.2496 0.7809 0.7435; neighbours 4 O at 1.51–1.59 Å
P ×1 at 0.4734 0.5020 0.2508; neighbours 4 O at 1.51–1.55 Å
P ×1 at 0.7468 0.2186 0.2567; neighbours 4 O at 1.51–1.55 Å
P ×1 at 0.5280 0.4964 0.7494; neighbours 4 O at 1.52–1.54 Å
P ×1 at 0.9702 0.2195 0.7455; neighbours 4 O at 1.50–1.58 Å
O ×1 at 0.5158 0.6375 0.9410; neighbours 1 P at 1.52 Å, 1 Cr at 1.89 Å
O ×1 at 0.7306 0.3992 0.4140; neighbours 1 P at 1.51 Å, 1 Cr at 1.89 Å
O ×1 at 0.7617 0.1659 0.7756; neighbours 1 P at 1.58 Å, 1 Cr at 1.75 Å
O ×1 at 0.0165 0.9707 0.2833; neighbours 1 P at 1.52 Å, 1 Cr at 1.87 Å
O ×1 at 0.1240 0.4362 0.9256; neighbours 1 P at 1.50 Å, 1 Cr at 1.91 Å
O ×1 at 0.0181 0.7456 0.4165; neighbours 1 P at 1.54 Å, 1 Cr at 1.86 Å
O ×1 at 0.3944 0.0047 0.7627; neighbours 1 P at 1.52 Å, 1 Cr at 1.85 Å
O ×1 at 0.3216 0.3284 0.2858; neighbours 1 P at 1.51 Å, 1 Cr at 1.92 Å
O ×1 at 0.3195 0.8090 0.9357; neighbours 1 P at 1.59 Å, 1 Cr at 1.77 Å
O ×1 at 0.9628 0.2798 0.2898; neighbours 1 P at 1.55 Å, 1 Cr at 1.83 Å
O ×1 at 0.0420 0.7290 0.7259; neighbours 1 P at 1.51 Å, 1 Cr at 1.93 Å
O ×1 at 0.6709 0.6939 0.4055; neighbours 1 P at 1.51 Å, 1 Cr at 1.91 Å
O ×1 at 0.6067 0.3658 0.7598; neighbours 1 P at 1.52 Å, 1 Cr at 1.86 Å
O ×1 at 0.3866 0.6204 0.2187; neighbours 1 P at 1.55 Å, 1 Cr at 1.79 Å
O ×1 at 0.6826 0.1793 0.0659; neighbours 1 P at 1.52 Å, 1 Cr at 1.88 Å
O ×1 at 0.3198 0.3200 0.6004; neighbours 1 P at 1.54 Å, 1 Cr at 1.86 Å
O ×1 at 0.6071 0.9982 0.2455; neighbours 1 P at 1.53 Å, 1 Cr at 1.84 Å
O ×1 at 0.6710 0.6601 0.6962; neighbours 1 P at 1.53 Å, 1 Cr at 1.84 Å
O ×1 at 0.8776 0.5643 0.0674; neighbours 1 P at 1.52 Å, 1 Cr at 1.88 Å
O ×1 at 0.9618 0.2367 0.5756; neighbours 1 P at 1.51 Å, 1 Cr at 1.91 Å
O ×1 at 0.2447 0.8456 0.2407; neighbours 1 P at 1.54 Å, 1 Cr at 1.83 Å
O ×1 at 0.9833 0.0285 0.7206; neighbours 1 P at 1.52 Å, 1 Cr at 1.87 Å
O ×1 at 0.5064 0.3753 0.0635; neighbours 1 P at 1.54 Å, 1 Cr at 1.82 Å
O ×1 at 0.2718 0.6050 0.5886; neighbours 1 P at 1.51 Å, 1 Cr at 1.92 Å
Volume 202.5 Å³ per formula unit, formation energy -35.89 eV per formula unit

MgSn
Space group Cm (No. 8), 12 atoms in the conventional cell
Cell: a = 10.681 Å, b = 3.317 Å, c = 8.607 Å, β = 111.49 °
Mg ×2 at 0.0394 0.0000 0.0319; neighbours 5 Sn at 3.02–3.14 Å, 7 Mg at 3.32–3.46 Å
Mg ×2 at 0.3793 0.0000 0.2459; neighbours 7 Sn at 3.00–3.15 Å, 5 Mg at 3.32–3.42 Å
Mg ×2 at 0.8184 0.5000 0.6872; neighbours 7 Sn at 3.04–3.14 Å, 4 Mg at 3.32–3.46 Å
Sn ×2 at 0.1802 0.5000 0.3596; neighbours 7 Mg at 3.00–3.14 Å, 3 Sn at 3.32 Å
Sn ×2 at 0.5094 0.5000 0.5772; neighbours 5 Mg at 3.04–3.15 Å, 3 Sn at 3.32 Å
Sn ×2 at 0.7369 0.0000 0.9316; neighbours 7 Mg at 3.02–3.06 Å, 2 Sn at 3.32 Å
Volume 47.3 Å³ per formula unit, formation energy -0.18 eV per formula unit